## Relaxed crystal structures (calculated, ±0.05 eV/atom)

### MgCr2N2
Space group P-4m2 (No. 115), 5 atoms in the conventional cell
Cell: a = 3.699 Å, c = 5.400 Å
Mg ×1 at 0.5000 0.5000 0.5000; neighbours 4 N at 2.21 Å
Cr ×2 at 0.0000 0.0000 0.2474; neighbours 2 N at 1.86 Å
N ×2 at 0.0000 0.5000 0.7226; neighbours 2 Cr at 1.86 Å, 2 Mg at 2.21 Å
Volume 73.9 Å³ per formula unit, formation energy 0.165 eV/atom

### K2CeAlSi4O12
Space group C2/c (No. 15), 160 atoms in the conventional cell
Cell: a = 26.652 Å, b = 7.335 Å, c = 14.883 Å, β = 123.41 °
K ×8 at 0.8077 0.0074 0.5259; neighbours 9 O at 2.78–3.45 Å
K ×8 at 0.9614 0.7664 0.5342; neighbours 8 O at 2.74–3.49 Å
Ce ×8 at 0.2299 0.2089 0.7514; neighbours 7 O at 2.34–2.71 Å
Al ×8 at 0.0715 0.1837 0.7296; neighbours 4 O at 1.73–1.76 Å
Si ×8 at 0.3380 0.9642 0.9976; neighbours 4 O at 1.60–1.66 Å
Si ×8 at 0.8421 0.4826 0.2083; neighbours 4 O at 1.61–1.63 Å
Si ×8 at 0.1174 0.8491 0.6597; neighbours 4 O at 1.60–1.64 Å
Si ×8 at 0.9397 0.2643 0.5779; neighbours 4 O at 1.60–1.63 Å
O ×8 at 0.1095 0.6403 0.6886; neighbours 2 Si at 1.63 Å, 1 K at 3.43 Å
O ×8 at 0.0887 0.8580 0.5307; neighbours 2 Si at 1.63 Å, 3 K at 2.98–3.49 Å
O ×8 at 0.9283 0.1455 0.6556; neighbours 1 Si at 1.60 Å, 1 Al at 1.73 Å, 1 K at 2.87 Å
O ×8 at 0.9076 0.5377 0.0518; neighbours 2 Si at 1.62–1.65 Å, 1 K at 2.74 Å
O ×8 at 0.8349 0.3987 0.1010; neighbours 2 Si at 1.62–1.66 Å, 2 K at 3.12–3.28 Å
O ×8 at 0.2097 0.6242 0.5660; neighbours 1 Si at 1.60 Å, 1 Ce at 2.36 Å, 2 K at 2.95–3.10 Å
O ×8 at 0.1680 0.2846 0.5686; neighbours 1 Si at 1.60 Å, 1 Ce at 2.34 Å, 2 K at 2.83–2.93 Å
O ×8 at 0.0747 0.9774 0.6771; neighbours 1 Si at 1.60 Å, 1 Al at 1.73 Å, 2 K at 2.99–3.32 Å
O ×8 at 0.8627 0.6949 0.2313; neighbours 1 Si at 1.62 Å, 1 Al at 1.76 Å, 1 Ce at 2.71 Å, 1 K at 3.37 Å
O ×8 at 0.0096 0.3000 0.6267; neighbours 1 Si at 1.61 Å, 1 Al at 1.74 Å, 1 K at 2.93 Å
O ×8 at 0.1867 0.9072 0.7264; neighbours 1 Si at 1.60 Å, 2 Ce at 2.43–2.52 Å
O ×8 at 0.2779 0.0143 0.6942; neighbours 1 Si at 1.61 Å, 2 Ce at 2.36–2.43 Å, 1 K at 2.78 Å
Volume 303.6 Å³ per formula unit, formation energy -3.233 eV/atom

### BaAl4Sb2O12
Space group I4/m (No. 87), 76 atoms in the conventional cell
Cell: a = 9.825 Å, c = 8.743 Å
Ba ×4 at 0.5000 0.5000 0.7147; neighbours 12 O at 2.71–3.30 Å
Al ×16 at 0.1658 0.6499 0.3346; neighbours 6 O at 1.85–1.96 Å
Sb ×8 at 0.1630 0.6496 0.0000; neighbours 6 O at 1.93–2.01 Å
O ×8 at 0.1989 0.8506 0.0000; neighbours 2 Al at 1.96 Å, 1 Sb at 2.01 Å, 2 Ba at 3.08 Å
O ×16 at 0.2022 0.8440 0.3319; neighbours 2 Al at 1.94 Å, 1 Sb at 1.98 Å, 1 Ba at 2.71 Å
O ×8 at 0.1583 0.4529 0.0000; neighbours 2 Al at 1.86 Å, 1 Sb at 1.93 Å
O ×16 at 0.1687 0.4615 0.3264; neighbours 2 Al at 1.85–1.89 Å, 1 Sb at 1.96 Å, 1 Ba at 3.30 Å
Volume 211.0 Å³ per formula unit, formation energy -2.888 eV/atom
Same arrangement of atoms: BaFe4Nb2O12

### LiNbAs2
Space group P-4m2 (No. 115), 4 atoms in the conventional cell
Cell: a = 3.888 Å, c = 6.501 Å
Li ×1 at 0.5000 0.5000 0.5000; neighbours 4 As at 2.60 Å
Nb ×1 at 0.0000 0.0000 0.0000; neighbours 4 As at 2.47 Å, 4 Nb at 3.89 Å
As ×2 at 0.5000 0.0000 0.7664; neighbours 2 Nb at 2.47 Å, 2 Li at 2.60 Å
Volume 98.3 Å³ per formula unit, formation energy -0.114 eV/atom

### Ce2Ru2In3
Space group Pnma (No. 62), 28 atoms in the conventional cell
Cell: a = 17.556 Å, b = 4.662 Å, c = 7.337 Å
Ce ×4 at 0.6461 0.2500 0.0559; neighbours 9 In at 3.19–3.35 Å, 7 Ru at 3.44–3.87 Å, 4 Ce at 3.82–4.66 Å
Ce ×4 at 0.4257 0.7500 0.4521; neighbours 4 Ru at 2.32–3.25 Å, 7 In at 3.34–3.61 Å, 6 Ce at 3.57–4.66 Å
In ×4 at 0.6933 0.7500 0.7653; neighbours 3 Ru at 2.76–2.78 Å, 4 In at 2.92–3.24 Å, 5 Ce at 3.21–3.51 Å
In ×4 at 0.4671 0.2500 0.1272; neighbours 3 Ru at 2.75–2.83 Å, 3 In at 2.92–3.20 Å, 6 Ce at 3.19–3.61 Å
In ×4 at 0.6840 0.7500 0.3531; neighbours 4 Ru at 2.79–2.84 Å, 3 In at 3.03–3.24 Å, 5 Ce at 3.26–3.34 Å
Ru ×4 at 0.0300 0.7500 0.2413; neighbours 6 Ce at 2.32–3.86 Å, 4 In at 2.75–2.83 Å
Ru ×4 at 0.2905 0.7500 0.4386; neighbours 5 Ce at 2.38–3.87 Å, 6 In at 2.76–2.84 Å
Volume 150.1 Å³ per formula unit, formation energy -0.548 eV/atom

### Na2BSO4F3
Space group P-1 (No. 2), 22 atoms in the conventional cell
Cell: a = 6.531 Å, b = 6.546 Å, c = 6.565 Å, α = 84.04 °, β = 66.69 °, γ = 83.46 °
Na ×2 at 0.7264 0.8482 0.3901; neighbours 3 F at 2.28–2.33 Å, 3 O at 2.31–2.35 Å
Na ×2 at 0.7370 0.4139 0.7644; neighbours 5 O at 2.36–2.89 Å, 2 F at 2.37–2.40 Å
B ×2 at 0.8380 0.8841 0.8571; neighbours 3 F at 1.38–1.41 Å, 1 O at 1.48 Å
S ×2 at 0.2296 0.6463 0.7262; neighbours 4 O at 1.45–1.54 Å
O ×2 at 0.0245 0.7607 0.8968; neighbours 1 B at 1.48 Å, 1 S at 1.54 Å
O ×2 at 0.3553 0.5506 0.8543; neighbours 1 S at 1.45 Å, 2 Na at 2.36–2.41 Å
O ×2 at 0.1488 0.4969 0.6311; neighbours 1 S at 1.46 Å, 3 Na at 2.31–2.58 Å
O ×2 at 0.3501 0.7980 0.5542; neighbours 1 S at 1.46 Å, 3 Na at 2.31–2.89 Å
F ×2 at 0.7591 0.7801 0.7318; neighbours 1 B at 1.39 Å, 2 Na at 2.33–2.40 Å
F ×2 at 0.9090 0.0732 0.7423; neighbours 1 B at 1.41 Å, 2 Na at 2.29–2.37 Å
F ×2 at 0.6754 0.9178 0.0647; neighbours 1 B at 1.38 Å, 1 Na at 2.28 Å
Volume 127.8 Å³ per formula unit, formation energy -2.513 eV/atom


## Relaxed crystal structure (±0.05 eV per atom)

Cr3N4
Space group Pm-3m (No. 221), 7 atoms in the conventional cell
Cell: a = 3.983 Å
Cr ×3 at 0.0000 0.5000 0.5000; neighbours 6 N at 1.99 Å
N ×3 at 0.0000 0.0000 0.5000; neighbours 4 Cr at 1.99 Å
N ×1 at 0.5000 0.5000 0.5000; neighbours 6 Cr at 1.99 Å
Volume 63.2 Å³ per formula unit, formation energy -0.67 eV per formula unit


## Relaxed crystal structure (±5 kJ/mol per atom)

### CrFe3N3
Space group P6_3/mmc (No. 194), 14 atoms in the conventional cell
Cell: a = 6.557 Å, c = 4.054 Å
Cr ×2 at 0.6667 0.3333 0.7500; neighbours 3 N at 1.79 Å
Fe ×6 at 0.8169 0.6338 0.2500; neighbours 4 N at 2.03 Å
N ×6 at 0.8245 0.6490 0.7500; neighbours 1 Cr at 1.79 Å, 4 Fe at 2.03 Å
Volume 75.5 Å³ per formula unit, formation energy 4 kJ/mol


## Mixtures of solids and their lowest-energy products at 0 K

CrN + Lu -> Cr + LuN   -2.80 ± 0.3 eV
LaI3 + NdI3: no products of lower energy found
NaCl + SiCl4: no products of lower energy found
Co2S3 + PdS: no products of lower energy found
UO3 + Au: no products of lower energy found
CaCl2 + ZrCl4: no products of lower energy found
SnSe + WSe2: no products of lower energy found
SnBr4 + PbBr2: no products of lower energy found
11 TiBr4 + 22 Mn -> 14 MnBr2 + Ti7Br16 + 4 TiMn2   -20.93 ± 0.8 eV
ScCl3 + NiCl2: no products of lower energy found